Relaxed crystal structure (computed, machine-learned potential, ±0.04 eV per atom)

LaTh4OF19
Space group P2_1/m (No. 11), 50 atoms in the conventional cell
Cell: a = 7.260 Å, b = 8.136 Å, c = 12.073 Å, β = 107.48 °
La ×2 at 0.2000 0.2500 0.8822
Th ×2 at 0.8485 0.7500 0.5000
Th ×4 at 0.6356 0.0002 0.7749
Th ×2 at 0.1825 0.7500 0.8850
O ×2 at 0.7480 0.2500 0.4996
F ×2 at 0.5199 0.2500 0.8368
F ×2 at 0.8097 0.7500 0.8471
F ×2 at 0.9296 0.2500 0.9572
F ×2 at 0.5092 0.7500 0.9539
F ×2 at 0.7519 0.2500 0.7241
F ×2 at 0.4764 0.7500 0.7159
F ×4 at 0.7281 0.9179 0.6193
F ×4 at 0.3959 0.0836 0.6152
F ×4 at 0.2710 0.9927 0.0201
F ×2 at 0.0000 0.0000 0.5000
F ×2 at 0.8894 0.7500 0.3205
F ×2 at 0.9303 0.2500 0.3118
F ×4 at 0.9866 0.0004 0.8301
F ×4 at 0.3340 0.9831 0.8205
Volume 340.1 Å³ per formula unit, formation energy -103.55 eV per formula unit

* * *

Relaxed crystal structure (±3 kJ/mol per atom)

KSrPrFeO6
Space group F-43m (No. 216), 40 atoms in the conventional cell
Cell: a = 8.029 Å
K ×4 at 0.2500 0.7500 0.2500; neighbours 12 O at 2.84 Å
Sr ×4 at 0.7500 0.7500 0.2500; neighbours 12 O at 2.84 Å
Pr ×4 at 0.0000 0.5000 0.5000; neighbours 6 O at 2.15 Å
Fe ×4 at 0.0000 0.0000 0.5000; neighbours 6 O at 1.86 Å
O ×24 at 0.2677 0.0000 0.0000; neighbours 1 Fe at 1.86 Å, 1 Pr at 2.15 Å, 2 Sr at 2.84 Å, 2 K at 2.84 Å
Volume 129.4 Å³ per formula unit, formation energy -2213 kJ/mol